Reactions of solids, 0 K (computed, from a machine-learned potential)

K2Se + SrCl2 = 2 KCl + SrSe
Formation energies (eV): K2Se -3.84; SrCl2 -8.68; KCl -4.53; SrSe -4.76.
ΔE = 2×(-4.53) + 1×(-4.76) − 1×(-3.84) − 1×(-8.68) = -1.30 ± 0.18 eV

3 MgSe + Lu2S3 = 3 MgS + Lu2Se3
Formation energies (eV): MgSe -3.044; Lu2S3 -11.690; MgS -3.491; Lu2Se3 -10.598.
ΔE = 3×(-3.491) + 1×(-10.598) − 3×(-3.044) − 1×(-11.690) ≈ -0.25 ± 0.3 eV

Na2O + ZnF2 = 2 NaF + ZnO
Formation energies (eV): Na2O -4.291; ZnF2 -8.007; NaF -5.973; ZnO -3.652.
ΔE = 2×(-5.973) + 1×(-3.652) − 1×(-4.291) − 1×(-8.007) ≈ -3.30 ± 0.1 eV

2 MgI2 + ZrF4 = 2 MgF2 + ZrI4
Formation energies (eV): MgI2 -3.808; ZrF4 -19.887; MgF2 -11.684; ZrI4 -5.165.
ΔE = 2×(-11.684) + 1×(-5.165) − 2×(-3.808) − 1×(-19.887) ≈ -1.03 ± 0.08 eV

3 SrSe + La2Te3 = 3 SrTe + La2Se3
Formation energies (eV): SrSe -4.7622; La2Te3 -9.1435; SrTe -4.0431; La2Se3 -11.5151.
ΔE = 3×(-4.0431) + 1×(-11.5151) − 3×(-4.7622) − 1×(-9.1435) ≈ -0.21 ± 0.3 eV

2 AgCl + BeS = Ag2S + BeCl2
Formation energies (eV): AgCl -1.32; BeS -2.67; Ag2S -0.31; BeCl2 -5.19.
ΔE = 1×(-0.31) + 1×(-5.19) − 2×(-1.32) − 1×(-2.67) = -0.19 ± 0.14 eV

AlBr3 + ScI3 = AlI3 + ScBr3
Formation energies (eV): AlBr3 -5.15; ScI3 -5.20; AlI3 -3.14; ScBr3 -7.37.
ΔE = 1×(-3.14) + 1×(-7.37) − 1×(-5.15) − 1×(-5.20) = -0.16 ± 0.06 eV

3 K2S + 2 ScF3 = 6 KF + Sc2S3
Formation energies (eV): K2S -3.761; ScF3 -17.129; KF -5.888; Sc2S3 -11.074.
ΔE = 6×(-5.888) + 1×(-11.074) − 3×(-3.761) − 2×(-17.129) ≈ -0.86 ± 0.4 eV

---

ScBr3 + LaN → ScN + LaBr3
Formation energies (eV): ScBr3 -7.37; LaN -2.82; ScN -4.27; LaBr3 -9.17.
ΔE = 1×(-4.27) + 1×(-9.17) − 1×(-7.37) − 1×(-2.82) = -3.25 ± 0.2 eV

3 MgF2 + 2 AlCl3 → 3 MgCl2 + 2 AlF3
Formation energies (eV): MgF2 -11.68; AlCl3 -7.37; MgCl2 -6.67; AlF3 -15.70.
ΔE = 3×(-6.67) + 2×(-15.70) − 3×(-11.68) − 2×(-7.37) = -1.63 ± 0.12 eV

2 Na3N + Nd2O3 → 3 Na2O + 2 NdN
Formation energies (eV): Na3N 0.818; Nd2O3 -18.724; Na2O -4.291; NdN -3.159.
ΔE = 3×(-4.291) + 2×(-3.159) − 2×(0.818) − 1×(-18.724) ≈ -2.10 ± 0.4 eV

3 BaI2 + 2 AlBr3 → 3 BaBr2 + 2 AlI3
Formation energies (eV): BaI2 -6.325; AlBr3 -5.154; BaBr2 -7.747; AlI3 -3.139.
ΔE = 3×(-7.747) + 2×(-3.139) − 3×(-6.325) − 2×(-5.154) ≈ -0.24 ± 0.12 eV

3 ZnO + 2 LuCl3 → 3 ZnCl2 + Lu2O3
Formation energies (eV): ZnO -3.652; LuCl3 -9.879; ZnCl2 -4.353; Lu2O3 -19.872.
ΔE = 3×(-4.353) + 1×(-19.872) − 3×(-3.652) − 2×(-9.879) ≈ -2.22 ± 0.2 eV

MgCl2 + CaS → MgS + CaCl2
Formation energies (eV): MgCl2 -6.670; CaS -4.925; MgS -3.491; CaCl2 -8.300.
ΔE = 1×(-3.491) + 1×(-8.300) − 1×(-6.670) − 1×(-4.925) ≈ -0.20 ± 0.11 eV

2 CdBr2 + ZrCl4 → 2 CdCl2 + ZrBr4
Formation energies (eV): CdBr2 -3.163740; ZrCl4 -10.244300; CdCl2 -4.086960; ZrBr4 -7.222850.
ΔE = 2×(-4.086960) + 1×(-7.222850) − 2×(-3.163740) − 1×(-10.244300) ≈ 1.18 ± 0.08 eV

2 La2O3 + Hf3N4 → 4 LaN + 3 HfO2
Formation energies (eV): La2O3 -18.57; Hf3N4 -12.34; LaN -2.82; HfO2 -11.63.
ΔE = 4×(-2.82) + 3×(-11.63) − 2×(-18.57) − 1×(-12.34) = 3.31 ± 0.6 eV

---

3 AgF + AlCl3 → 3 AgCl + AlF3   -574 ± 7 kJ/mol
BaSe + CdO → BaO + CdSe   21 ± 12 kJ/mol
3 Li2O + 2 ScCl3 → 6 LiCl + Sc2O3   -678 ± 30 kJ/mol
Al2Te3 + La2Se3 → Al2Se3 + La2Te3   -7 ± 30 kJ/mol
3 BeI2 + Y2S3 → 3 BeS + 2 YI3   -230 ± 30 kJ/mol
3 SrS + 2 LaCl3 → 3 SrCl2 + La2S3   -124 ± 30 kJ/mol
2 RbF + ZnBr2 → 2 RbBr + ZnF2   -114 ± 5 kJ/mol
2 Li2S + ZrCl4 → 4 LiCl + ZrS2   -262 ± 20 kJ/mol

---

2 AgCl + CdI2 ⟶ 2 AgI + CdCl2
Formation energies (kJ/mol): AgCl -127; CdI2 -206; AgI -62; CdCl2 -394.
ΔE = 2×(-62) + 1×(-394) − 2×(-127) − 1×(-206) = -58 ± 5 kJ/mol

Al2Te3 + Gd2S3 ⟶ Al2S3 + Gd2Te3
Formation energies (kJ/mol): Al2Te3 -273; Gd2S3 -1155; Al2S3 -638; Gd2Te3 -791.
ΔE = 1×(-638) + 1×(-791) − 1×(-273) − 1×(-1155) = -1 ± 30 kJ/mol

2 Sc2S3 + 3 ZrCl4 ⟶ 4 ScCl3 + 3 ZrS2
Formation energies (kJ/mol): Sc2S3 -1068.4; ZrCl4 -988.4; ScCl3 -951.0; ZrS2 -504.4.
ΔE = 4×(-951.0) + 3×(-504.4) − 2×(-1068.4) − 3×(-988.4) ≈ -215 ± 60 kJ/mol

2 Ga2O3 + 3 HfCl4 ⟶ 4 GaCl3 + 3 HfO2
Formation energies (kJ/mol): Ga2O3 -1098.8; HfCl4 -1003.1; GaCl3 -522.1; HfO2 -1122.2.
ΔE = 4×(-522.1) + 3×(-1122.2) − 2×(-1098.8) − 3×(-1003.1) ≈ -248 ± 40 kJ/mol

Na2Se + CdTe ⟶ Na2Te + CdSe
Formation energies (kJ/mol): Na2Se -367.1; CdTe -102.5; Na2Te -321.5; CdSe -145.3.
ΔE = 1×(-321.5) + 1×(-145.3) − 1×(-367.1) − 1×(-102.5) ≈ 3 ± 14 kJ/mol

3 CdO + Gd2Se3 ⟶ 3 CdSe + Gd2O3
Formation energies (kJ/mol): CdO -256.8; Gd2Se3 -1044.3; CdSe -145.3; Gd2O3 -1839.1.
ΔE = 3×(-145.3) + 1×(-1839.1) − 3×(-256.8) − 1×(-1044.3) ≈ -460 ± 30 kJ/mol

SrS + BaO ⟶ SrO + BaS
Formation energies (kJ/mol): SrS -479.6; BaO -552.8; SrO -593.2; BaS -473.4.
ΔE = 1×(-593.2) + 1×(-473.4) − 1×(-479.6) − 1×(-552.8) ≈ -34 ± 9 kJ/mol

4 RbF + ZrBr4 ⟶ 4 RbBr + ZrF4
Formation energies (kJ/mol): RbF -558; ZrBr4 -697; RbBr -389; ZrF4 -1919.
ΔE = 4×(-389) + 1×(-1919) − 4×(-558) − 1×(-697) = -546 ± 9 kJ/mol

Ga2Se3 + Y2S3 ⟶ Ga2S3 + Y2Se3
Formation energies (kJ/mol): Ga2Se3 -358; Y2S3 -1175; Ga2S3 -418; Y2Se3 -1060.
ΔE = 1×(-418) + 1×(-1060) − 1×(-358) − 1×(-1175) = 55 ± 30 kJ/mol

3 LiI + LaCl3 ⟶ 3 LiCl + LaI3
Formation energies (kJ/mol): LiI -272; LaCl3 -1076; LiCl -410; LaI3 -673.
ΔE = 3×(-410) + 1×(-673) − 3×(-272) − 1×(-1076) = -11 ± 7 kJ/mol

---

2 ScBr3 + La2Te3 -> Sc2Te3 + 2 LaBr3   -37 ± 9 kcal/mol
BeI2 + ZnCl2 -> BeCl2 + ZnI2   -21 ± 1 kcal/mol
Li2S + SrO -> Li2O + SrS   -10 ± 3 kcal/mol
2 AgBr + CaCl2 -> 2 AgCl + CaBr2   15 ± 1.2 kcal/mol
GaN + NdBr3 -> GaBr3 + NdN   71 ± 5 kcal/mol
CaO + ZnF2 -> CaF2 + ZnO   -42 ± 1.9 kcal/mol
6 AgCl + Lu2S3 -> 3 Ag2S + 2 LuCl3   -25 ± 9 kcal/mol
2 Lu2S3 + 3 HfI4 -> 4 LuI3 + 3 HfS2   -8 ± 13 kcal/mol
2 Ag2Se + HfO2 -> 2 Ag2O + HfSe2   165 ± 6 kcal/mol
Cs2S + CdI2 -> 2 CsI + CdS   -68 ± 3 kcal/mol

---

Cs2O + MgCl2 -> 2 CsCl + MgO   −509 ± 10 kJ/mol
2 KCl + Cs2S -> K2S + 2 CsCl   −16 ± 15 kJ/mol
K2S + BaCl2 -> 2 KCl + BaS   −119 ± 13 kJ/mol
3 BaBr2 + Sc2Se3 -> 3 BaSe + 2 ScBr3   384 ± 40 kJ/mol
4 AlN + 3 HfO2 -> 2 Al2O3 + Hf3N4   64 ± 60 kJ/mol
3 CaCl2 + Lu2Se3 -> 3 CaSe + 2 LuCl3   179 ± 40 kJ/mol
3 ZnTe + 2 NdN -> Zn3N2 + Nd2Te3   107 ± 30 kJ/mol
2 Na3N + 3 SrBr2 -> 6 NaBr + Sr3N2   −444 ± 60 kJ/mol
3 BeO + 2 GaN -> Be3N2 + Ga2O3   396 ± 30 kJ/mol
2 Rb2Se + HfTe2 -> 2 Rb2Te + HfSe2   −114 ± 30 kJ/mol